## Crystal structures of BaTb2Mn2O7 (computed, ±8 kJ/mol)

a) C2/m, 150.6 Å³ per formula unit, relative energy 0.0 kJ/mol
   Ba: 12 O at 2.65–3.20 Å
   Tb: 8 O at 2.17–2.88 Å
   Mn: 6 O at 1.94–2.27 Å
   O: 1 to 2 Mn at 1.94–2.27 Å, 0 to 4 Tb at 2.17–2.88 Å, 0 to 4 Ba at 2.65–3.20 Å

b) I4/mmm, 149.0 Å³ per formula unit, relative energy 27.7 kJ/mol
   Ba: 12 O at 2.70–2.99 Å
   Tb: 9 O at 2.16–2.75 Å
   Mn: 6 O at 1.92–2.23 Å
   O: 1 to 2 Mn at 1.92–2.23 Å, 0 to 5 Tb at 2.16–2.75 Å, 0 to 4 Ba at 2.70–2.99 Å